Relaxed crystal structures (computed, ±1.2 kcal/mol per atom)

Zr3Ga5
Space group Cmcm (No. 63), 32 atoms in the conventional cell
Cell: a = 8.810 Å, b = 7.075 Å, c = 9.025 Å
Zr ×8 at 0.7040 0.5000 0.0000; neighbours 10 Ga at 2.81–3.05 Å, 7 Zr at 3.59–3.85 Å
Zr ×4 at 0.0000 0.6388 0.2500; neighbours 9 Ga at 2.69–3.09 Å, 8 Zr at 3.59–3.85 Å
Ga ×8 at 0.2097 0.2894 0.2500; neighbours 4 Ga at 2.59–3.03 Å, 6 Zr at 2.77–3.09 Å
Ga ×4 at 0.0000 0.0184 0.2500; neighbours 6 Ga at 2.66–3.03 Å, 5 Zr at 2.69–2.89 Å
Ga ×8 at 0.0000 0.3173 0.0495; neighbours 4 Ga at 2.59–2.78 Å, 6 Zr at 2.72–2.94 Å
Volume 140.6 Å³ per formula unit, formation energy -127 kcal/mol

---

Zr2Ga3
Space group Fdd2 (No. 43), 40 atoms in the conventional cell
Cell: a = 9.448 Å, b = 13.695 Å, c = 5.506 Å
Zr ×16 at 0.3190 0.5524 0.0155; neighbours 9 Ga at 2.80–3.17 Å, 7 Zr at 3.37–3.84 Å
Ga ×8 at 0.0000 0.0000 0.3969; neighbours 4 Ga at 2.61–2.70 Å, 6 Zr at 2.80–3.17 Å
Ga ×16 at 0.8194 0.6348 0.0261; neighbours 4 Ga at 2.61–2.75 Å, 6 Zr at 2.84–3.03 Å
Volume 89.0 Å³ per formula unit, formation energy -81 kcal/mol

---

Zr3Ga
Space group Pm-3m (No. 221), 4 atoms in the conventional cell
Cell: a = 4.323 Å
Zr ×3 at 0.0000 0.5000 0.5000; neighbours 14 Zr at 3.06–4.32 Å, 4 Ga at 3.06 Å
Ga ×1 at 0.0000 0.0000 0.0000; neighbours 12 Zr at 3.06 Å
Volume 80.8 Å³ per formula unit, formation energy -33 kcal/mol
Same arrangement of atoms: LiPm3, Tb3Hg, Ac3Sn, MgCe3

---

Zr2Ga
Space group I4/mcm (No. 140), 12 atoms in the conventional cell
Cell: a = 6.683 Å, c = 5.413 Å
Zr ×8 at 0.8460 0.6540 0.5000; neighbours 4 Ga at 2.87 Å, 11 Zr at 2.91–3.58 Å
Ga ×4 at 0.5000 0.5000 0.7500; neighbours 2 Ga at 2.71 Å, 8 Zr at 2.87 Å
Volume 60.4 Å³ per formula unit, formation energy -36 kcal/mol
Same arrangement of atoms: Th2Pd, Th2Ga, Th2Hg, Hf2Si

---

ZrGa2
Space group Cmmm (No. 65), 12 atoms in the conventional cell
Cell: a = 3.970 Å, b = 12.885 Å, c = 4.111 Å
Zr ×4 at 0.5000 0.1500 0.0000; neighbours 10 Ga at 2.77–3.03 Å, 7 Zr at 3.25–4.11 Å
Ga ×2 at 0.5000 0.5000 0.0000; neighbours 4 Zr at 2.77 Å, 4 Ga at 2.86 Å
Ga ×2 at 0.5000 0.0000 0.5000; neighbours 4 Zr at 2.82 Å, 8 Ga at 2.86–3.03 Å
Ga ×4 at 0.5000 0.3224 0.5000; neighbours 4 Ga at 2.72–3.03 Å, 6 Zr at 2.88–3.03 Å
Volume 52.6 Å³ per formula unit, formation energy -45 kcal/mol

---

Gd
Space group R-3m (No. 166), 9 atoms in the conventional cell
Cell: a = 3.594 Å, c = 26.020 Å
Gd ×3 at 0.3333 0.6667 0.6667; neighbours 12 Gd at 3.57–3.59 Å
Gd ×6 at 0.3333 0.6667 0.8886; neighbours 12 Gd at 3.55–3.59 Å
Volume 32.3 Å³ per formula unit, formation energy 0 kcal/mol
Same arrangement of atoms: Mg, Tm, Re, Tb